Crystal structures (computed, ±1.2 kcal/mol per atom)

### Li3NiCPO7
Space group P2_1/c (No. 14), 52 atoms in the conventional cell
Cell: a = 9.453 Å, b = 6.284 Å, c = 9.318 Å, β = 117.09 °
Li ×4 at 0.8872 0.2797 0.3106; neighbours 4 O at 1.88–2.18 Å
Li ×4 at 0.7150 0.0160 0.4751; neighbours 5 O at 1.93–2.39 Å
Li ×4 at 0.6269 0.7522 0.6771; neighbours 5 O at 1.99–2.05 Å
Ni ×4 at 0.7505 0.5193 0.5163; neighbours 6 O at 2.02–2.17 Å
P ×4 at 0.5915 0.2388 0.6862; neighbours 4 O at 1.52–1.55 Å
C ×4 at 0.9464 0.7492 0.3567; neighbours 3 O at 1.27–1.31 Å
O ×4 at 0.9266 0.7014 0.7151; neighbours 1 C at 1.28 Å, 1 Li at 1.88 Å, 1 Ni at 2.17 Å
O ×4 at 0.9091 0.2850 0.5311; neighbours 1 C at 1.31 Å, 2 Li at 1.97–2.37 Å, 1 Ni at 2.06 Å
O ×4 at 0.8313 0.7357 0.3906; neighbours 1 C at 1.27 Å, 2 Li at 2.05–2.39 Å, 1 Ni at 2.15 Å
O ×4 at 0.6831 0.0543 0.6636; neighbours 1 P at 1.52 Å, 3 Li at 1.93–2.07 Å
O ×4 at 0.6881 0.4384 0.6906; neighbours 1 P at 1.54 Å, 1 Ni at 2.03 Å, 2 Li at 2.04–2.18 Å
O ×4 at 0.5816 0.7482 0.4430; neighbours 1 P at 1.53 Å, 2 Li at 2.02–2.04 Å, 1 Ni at 2.02 Å
O ×4 at 0.5938 0.2837 0.3526; neighbours 1 P at 1.55 Å, 2 Li at 1.99–2.06 Å, 1 Ni at 2.16 Å
Volume 123.2 Å³ per formula unit, formation energy -648 kcal/mol

### TlBaO3
Space group Pm-3m (No. 221), 5 atoms in the conventional cell
Cell: a = 4.304 Å
Ba ×1 at 0.5000 0.5000 0.5000; neighbours 12 O at 3.04 Å
Tl ×1 at 0.0000 0.0000 0.0000; neighbours 6 O at 2.15 Å
O ×3 at 0.0000 0.0000 0.5000; neighbours 2 Tl at 2.15 Å, 4 Ba at 3.04 Å
Volume 79.7 Å³ per formula unit, formation energy -169 kcal/mol
Same arrangement of atoms: RbCdO3, RbTmO3, CsCaH3, CsTmH3

### Mn2O7
Space group P2_1/c (No. 14), 72 atoms in the conventional cell
Cell: a = 6.648 Å, b = 16.479 Å, c = 9.231 Å, β = 99.16 °
Mn ×4 at 0.7223 0.0023 0.8289; neighbours 4 O at 1.58–1.77 Å
Mn ×4 at 0.2841 0.0023 0.6738; neighbours 4 O at 1.58–1.76 Å
Mn ×4 at 0.4215 0.7527 0.3874; neighbours 4 O at 1.58–1.76 Å
Mn ×4 at 0.8597 0.7532 0.5430; neighbours 4 O at 1.58–1.77 Å
O ×4 at 0.6643 0.0576 0.9565; neighbours 1 Mn at 1.58 Å
O ×4 at 0.8932 0.9386 0.8894; neighbours 1 Mn at 1.58 Å
O ×4 at 0.7902 0.0570 0.7039; neighbours 1 Mn at 1.59 Å
O ×4 at 0.2214 0.0603 0.7960; neighbours 1 Mn at 1.58 Å
O ×4 at 0.6404 0.8018 0.9662; neighbours 2 Mn at 1.76 Å
O ×4 at 0.9268 0.6918 0.9181; neighbours 1 Mn at 1.59 Å
O ×4 at 0.0310 0.8105 0.1028; neighbours 1 Mn at 1.58 Å
O ×4 at 0.8020 0.6918 0.1711; neighbours 1 Mn at 1.59 Å
O ×4 at 0.3578 0.6894 0.0096; neighbours 1 Mn at 1.58 Å
O ×4 at 0.2482 0.8110 0.8323; neighbours 1 Mn at 1.58 Å
O ×4 at 0.4784 0.6950 0.7555; neighbours 1 Mn at 1.59 Å
O ×4 at 0.5025 0.5525 0.2523; neighbours 2 Mn at 1.76 Å
O ×4 at 0.3409 0.4455 0.0416; neighbours 1 Mn at 1.59 Å
O ×4 at 0.1103 0.5612 0.1189; neighbours 1 Mn at 1.58 Å
Volume 124.8 Å³ per formula unit, formation energy -184 kcal/mol

### Rb3Ti
Space group P6_3/mmc (No. 194), 8 atoms in the conventional cell
Cell: a = 8.883 Å, c = 7.108 Å
Rb ×6 at 0.3522 0.1761 0.7500; neighbours 8 Rb at 4.19–4.69 Å, 4 Ti at 4.30–4.44 Å
Ti ×2 at 0.6667 0.3333 0.2500; neighbours 12 Rb at 4.30–4.44 Å
Volume 242.8 Å³ per formula unit, formation energy 84 kcal/mol
Same arrangement of atoms: LiGa3, Ba3Pm, MnTl3, ErTm3

### Na14LiBa14N6
Space group Fm-3m (No. 225), 140 atoms in the conventional cell
Cell: a = 17.615 Å
Ba ×32 at 0.8967 0.1033 0.8967; neighbours 3 N at 2.70 Å, 1 Li at 3.15 Å, 6 Ba at 3.64–4.16 Å, 6 Na at 4.08–4.31 Å
Ba ×24 at 0.0000 0.2892 0.0000; neighbours 1 N at 2.47 Å, 4 Ba at 4.16 Å, 8 Na at 4.35–4.46 Å
Na ×32 at 0.8277 0.1723 0.6723; neighbours 6 Na at 3.60–3.87 Å, 6 Ba at 4.31–4.35 Å
Na ×24 at 0.5000 0.2500 0.2500; neighbours 4 Na at 3.60 Å, 8 Ba at 4.08–4.46 Å
Li ×4 at 0.0000 0.5000 0.5000; neighbours 8 Ba at 3.15 Å
N ×24 at 0.5000 0.3510 0.0000; neighbours 5 Ba at 2.47–2.70 Å
Volume 1366.4 Å³ per formula unit, formation energy -237 kcal/mol

### LiInSe2
Space group I-42d (No. 122), 16 atoms in the conventional cell
Cell: a = 5.915 Å, c = 11.607 Å
Li ×4 at 0.0000 0.5000 0.7500; neighbours 4 Se at 2.52 Å
In ×4 at 0.5000 0.5000 0.5000; neighbours 4 Se at 2.57 Å
Se ×8 at 0.2500 0.2416 0.3750; neighbours 2 Li at 2.52 Å, 2 In at 2.57 Å
Volume 101.5 Å³ per formula unit, formation energy -96 kcal/mol
Same arrangement of atoms: ZnSiAs2, LiRuN2, CdSnAs2, MnSiAs2

### MgRe2O8
Space group P-3m1 (No. 164), 11 atoms in the conventional cell
Cell: a = 5.731 Å, c = 6.145 Å
Mg ×1 at 0.0000 0.0000 0.5000; neighbours 6 O at 2.05 Å
Re ×2 at 0.3333 0.6667 0.7839; neighbours 4 O at 1.71–1.73 Å
O ×6 at 0.1689 0.8311 0.6907; neighbours 1 Re at 1.73 Å, 1 Mg at 2.05 Å
O ×2 at 0.3333 0.6667 0.0625; neighbours 1 Re at 1.71 Å
Volume 174.8 Å³ per formula unit, formation energy -488 kcal/mol
Same arrangement of atoms: MnRe2O8

### Li2CrVP4O14
Space group P2_1 (No. 4), 44 atoms in the conventional cell
Cell: a = 6.928 Å, b = 8.029 Å, c = 9.556 Å, β = 108.98 °
Li ×2 at 0.8244 0.8630 0.4099; neighbours 4 O at 1.94–2.05 Å
Li ×2 at 0.1723 0.3634 0.0875; neighbours 4 O at 1.94–2.02 Å
V ×2 at 0.2296 0.0003 0.1095; neighbours 6 O at 1.95–2.03 Å
Cr ×2 at 0.7730 0.4994 0.3936; neighbours 6 O at 1.94–2.00 Å
P ×2 at 0.9762 0.1800 0.2998; neighbours 4 O at 1.51–1.59 Å
P ×2 at 0.4163 0.7814 0.3971; neighbours 4 O at 1.50–1.61 Å
P ×2 at 0.5853 0.2865 0.1055; neighbours 4 O at 1.51–1.61 Å
P ×2 at 0.0217 0.6789 0.2024; neighbours 4 O at 1.51–1.59 Å
O ×2 at 0.6427 0.3216 0.4687; neighbours 1 P at 1.50 Å, 1 Cr at 1.95 Å
O ×2 at 0.6189 0.6913 0.4354; neighbours 1 P at 1.51 Å, 1 Cr at 1.99 Å, 1 Li at 2.05 Å
O ×2 at 0.0208 0.0349 0.4065; neighbours 1 P at 1.51 Å, 1 Li at 1.95 Å, 1 Cr at 2.00 Å
O ×2 at 0.9892 0.3467 0.3773; neighbours 1 P at 1.52 Å, 1 Cr at 1.98 Å, 1 Li at 2.03 Å
O ×2 at 0.8960 0.6782 0.3055; neighbours 1 P at 1.51 Å, 1 Li at 1.94 Å, 1 Cr at 1.99 Å
O ×2 at 0.5903 0.4401 0.1986; neighbours 1 P at 1.51 Å, 1 Cr at 1.94 Å
O ×2 at 0.7447 0.1513 0.2022; neighbours 2 P at 1.59–1.61 Å
O ×2 at 0.2545 0.6493 0.2991; neighbours 2 P at 1.59 Å
O ×2 at 0.4176 0.9347 0.3040; neighbours 1 P at 1.52 Å, 1 V at 1.96 Å
O ×2 at 0.1038 0.1807 0.1975; neighbours 1 P at 1.52 Å, 1 Li at 1.95 Å, 1 V at 2.01 Å
O ×2 at 0.0075 0.8456 0.1258; neighbours 1 P at 1.51 Å, 1 Li at 2.02 Å, 1 V at 2.02 Å
O ×2 at 0.9781 0.5355 0.0934; neighbours 1 P at 1.52 Å, 1 Li at 1.94 Å, 1 V at 2.02 Å
O ×2 at 0.6474 0.3227 0.9715; neighbours 1 P at 1.51 Å, 1 V at 1.95 Å
O ×2 at 0.6185 0.7000 0.9335; neighbours 1 P at 1.51 Å, 1 Li at 2.01 Å, 1 V at 2.03 Å
Volume 251.3 Å³ per formula unit, formation energy -1314 kcal/mol

Q2Ni22C3, Q = La, Ce, Pr and Sm, space group Cmce (No. 64) (±0.05 eV per atom)

compound   a (Å)   b (Å)   c (Å)   volume per formula unit (Å³)  energy of formation (eV per formula unit)
La2Ni22C3  11.362  14.961  14.648  311.2                         -3.29
Ce2Ni22C3  11.312  14.878  14.547  306.0                         -3.99
Pr2Ni22C3  11.327  14.914  14.580  307.9                         -3.45
Sm2Ni22C3  11.299  14.883  14.530  305.4                         -3.44

Polymorphs of Na3NiCPO7 (±7 meV/atom)

A) P2_1/m, 147.3 Å³ per formula unit, energy above the lowest 25 meV/atom; a = 5.237 Å, b = 6.459 Å, c = 8.707 Å, β = 90.7 °
   Na: 5 to 6 O at 2.20–2.61 Å
   Ni: 6 O at 1.99–2.37 Å
   P: 4 O at 1.52–1.55 Å
   C: 3 O at 1.27–1.30 Å
   O: 0 to 1 C at 1.27–1.30 Å, 2 to 3 Na at 2.20–2.61 Å, 0 to 1 Ni at 1.99–2.37 Å, 0 to 1 P at 1.52–1.55 Å
B) P2_1/m, 146.2 Å³ per formula unit, energy above the lowest 0 meV/atom; a = 5.084 Å, b = 6.551 Å, c = 8.778 Å, β = 90.9 °
   Na: 6 to 7 O at 2.27–2.76 Å
   Ni: 6 O at 2.02–2.20 Å
   P: 4 O at 1.53–1.55 Å
   C: 3 O at 1.28 Å
   O: 0 to 1 C at 1.28 Å, 0 to 1 Ni at 2.02–2.20 Å, 2 to 4 Na at 2.27–2.76 Å, 0 to 1 P at 1.53–1.55 Å

Polymorphs of Mg14NiC (±2 kcal/mol)

A) P1, 332.5 Å³ per formula unit, energy above the lowest 0.0 kcal/mol; a = 5.483 Å, b = 6.025 Å, c = 11.206 Å, α = 82.4 °, β = 84.4 °, γ = 65.1 °
   Mg: 0 to 2 Ni at 2.48–3.25 Å, 9 to 12 Mg at 2.99–3.51 Å, 0 to 1 C at 2.16–2.22 Å
   Ni: 8 Mg at 2.48–3.25 Å
   C: 6 Mg at 2.16–2.22 Å
B) P1, 334.8 Å³ per formula unit, energy above the lowest 16.8 kcal/mol; a = 6.372 Å, b = 6.435 Å, c = 8.371 Å, α = 89.8 °, β = 90.0 °, γ = 77.2 °
   Mg: 9 to 11 Mg at 2.83–3.52 Å, 0 to 1 C at 2.21–2.24 Å, 0 to 1 Ni at 2.67–2.94 Å
   Ni: 10 Mg at 2.67–2.94 Å
   C: 6 Mg at 2.21–2.24 Å

Polymorphs of NiC4N2S4O12 (±7 meV/atom)

A) P1, 390.9 Å³ per formula unit, relative energy 115 meV/atom; a = 6.768 Å, b = 6.943 Å, c = 9.465 Å, α = 71.9 °, β = 76.0 °, γ = 69.2 °
   Ni: 6 O at 1.85–2.10 Å
   C: 1 O at 1.13 Å
   S: 1 O at 1.44–1.49 Å, 1 N at 1.54–1.63 Å, 0 to 1 S at 2.36 Å
   N: 2 S at 1.54–1.63 Å
   O: 0 to 1 S at 1.44–1.49 Å, 0 to 1 C at 1.13 Å, 0 to 1 Ni at 1.85–2.10 Å, 0 to 1 O at 1.31–1.38 Å

B) P-1, 357.9 Å³ per formula unit, relative energy 0 meV/atom; a = 5.235 Å, b = 8.480 Å, c = 8.940 Å, α = 114.5 °, β = 95.9 °, γ = 92.3 °
   Ni: 4 O at 2.00–2.10 Å
   C: 1 O at 1.12 Å
   S: 1 to 2 O at 1.44–1.63 Å, 1 N at 1.55–1.64 Å
   N: 2 S at 1.55–1.64 Å
   O: 0 to 1 S at 1.44–1.63 Å, 0 to 1 C at 1.12 Å, 0 to 1 Ni at 2.00–2.10 Å, 0 to 1 O at 1.47 Å

Polymorphs of Na5Ni2C2P2O14 (±16 kJ/mol)

A) Pm, 288.9 Å³ per formula unit, energy above the lowest 6.7 kJ/mol; a = 5.022 Å, b = 6.602 Å, c = 8.716 Å, β = 91.1 °
   Na: 6 to 7 O at 2.27–2.79 Å
   Ni: 6 O at 1.89–2.19 Å
   P: 4 O at 1.52–1.58 Å
   C: 3 O at 1.22–1.31 Å
   O: 0 to 1 C at 1.22–1.31 Å, 2 to 4 Na at 2.27–2.79 Å, 0 to 1 Ni at 1.89–2.19 Å, 0 to 1 P at 1.52–1.58 Å
B) P2_1/m, 288.1 Å³ per formula unit, energy above the lowest 17.5 kJ/mol; a = 8.762 Å, b = 6.471 Å, c = 10.166 Å, β = 91.5 °
   Na: 6 to 7 O at 2.27–2.85 Å
   Ni: 6 O at 1.87–2.15 Å
   P: 4 O at 1.52–1.58 Å
   C: 3 O at 1.24–1.32 Å
   O: 0 to 1 C at 1.24–1.32 Å, 2 to 3 Na at 2.27–2.85 Å, 0 to 1 Ni at 1.87–2.15 Å, 0 to 1 P at 1.52–1.58 Å
C) P1, 285.0 Å³ per formula unit, energy above the lowest 31.4 kJ/mol; a = 8.135 Å, b = 8.161 Å, c = 8.811 Å, α = 87.4 °, β = 88.7 °, γ = 77.3 °
   Na: 6 to 7 O at 2.22–2.96 Å
   Ni: 6 O at 1.86–2.28 Å
   P: 4 O at 1.49–1.57 Å
   C: 3 O at 1.25–1.32 Å
   O: 0 to 1 C at 1.25–1.32 Å, 1 to 4 Na at 2.22–2.96 Å, 0 to 1 Ni at 1.86–2.28 Å, 0 to 1 P at 1.49–1.57 Å
D) P-1, 287.5 Å³ per formula unit, energy above the lowest 13.9 kJ/mol; a = 8.167 Å, b = 8.184 Å, c = 8.820 Å, α = 91.2 °, β = 90.3 °, γ = 102.7 °
   Na: 6 to 7 O at 2.25–2.89 Å
   Ni: 6 O at 1.88–2.24 Å
   P: 4 O at 1.52–1.58 Å
   C: 3 O at 1.26–1.32 Å
   O: 0 to 1 C at 1.26–1.32 Å, 2 to 3 Na at 2.25–2.89 Å, 0 to 1 Ni at 1.88–2.24 Å, 0 to 1 P at 1.52–1.58 Å
E) P1, 288.0 Å³ per formula unit, energy above the lowest 33.5 kJ/mol; a = 6.551 Å, b = 8.723 Å, c = 10.090 Å, α = 91.2 °, β = 90.1 °, γ = 92.3 °
   Na: 6 to 7 O at 2.19–2.93 Å
   Ni: 6 O at 1.87–2.19 Å
   P: 4 O at 1.52–1.58 Å
   C: 3 O at 1.24–1.31 Å
   O: 0 to 1 C at 1.24–1.31 Å, 1 to 4 Na at 2.19–2.93 Å, 0 to 1 Ni at 1.87–2.19 Å, 0 to 1 P at 1.52–1.58 Å
F) P1, 287.7 Å³ per formula unit, energy above the lowest 35.2 kJ/mol; a = 6.544 Å, b = 9.988 Å, c = 10.097 Å, α = 60.8 °, β = 89.8 °, γ = 87.7 °
   Na: 6 to 7 O at 2.19–2.87 Å
   Ni: 6 O at 1.87–2.18 Å
   P: 4 O at 1.52–1.58 Å
   C: 3 O at 1.24–1.31 Å
   O: 0 to 1 C at 1.24–1.31 Å, 0 to 1 Ni at 1.87–2.18 Å, 1 to 4 Na at 2.19–2.87 Å, 0 to 1 P at 1.52–1.58 Å
G) P-1, 288.8 Å³ per formula unit, energy above the lowest 0.0 kJ/mol; a = 5.027 Å, b = 8.722 Å, c = 13.175 Å, α = 89.7 °, β = 90.0 °, γ = 88.9 °
   Na: 6 to 7 O at 2.26–2.83 Å
   Ni: 6 O at 1.89–2.19 Å
   P: 4 O at 1.52–1.57 Å
   C: 3 O at 1.23–1.31 Å
   O: 0 to 1 C at 1.23–1.31 Å, 2 to 4 Na at 2.26–2.83 Å, 0 to 1 Ni at 1.89–2.19 Å, 0 to 1 P at 1.52–1.57 Å
H) Pm, 287.7 Å³ per formula unit, energy above the lowest 32.1 kJ/mol; a = 5.053 Å, b = 6.495 Å, c = 17.534 Å, β = 91.1 °
   Na: 6 to 7 O at 2.23–2.84 Å
   Ni: 6 O at 1.87–2.27 Å
   P: 4 O at 1.51–1.59 Å
   C: 3 O at 1.22–1.32 Å
   O: 0 to 1 C at 1.22–1.32 Å, 2 to 4 Na at 2.23–2.84 Å, 0 to 1 Ni at 1.87–2.27 Å, 0 to 1 P at 1.51–1.59 Å